# Crystal structures (computed, ±0.05 eV/atom)

Mg6FeB
Space group Pm (No. 6), 16 atoms in the conventional cell
Cell: a = 8.009 Å, b = 3.145 Å, c = 11.805 Å, β = 95.78 °
Mg ×1 at 0.3832 0.5000 0.2501
Mg ×1 at 0.0634 0.5000 0.5360
Mg ×1 at 0.3639 0.0000 0.4685
Mg ×1 at 0.8283 0.0000 0.6761
Mg ×1 at 0.0512 0.0000 0.2956
Mg ×1 at 0.7994 0.0000 0.9215
Mg ×1 at 0.4755 0.5000 0.9448
Mg ×1 at 0.1027 0.5000 0.8241
Mg ×1 at 0.6584 0.0000 0.1482
Mg ×1 at 0.1806 0.0000 0.0519
Mg ×1 at 0.4013 0.0000 0.7225
Mg ×1 at 0.7207 0.0000 0.4133
Fe ×1 at 0.9240 0.5000 0.1189
Fe ×1 at 0.5835 0.5000 0.5979
B ×1 at 0.6406 0.5000 0.7657
B ×1 at 0.8232 0.5000 0.2651
Volume 147.9 Å³ per formula unit, formation energy 0.222 eV/atom

FeTi3P6O24
Space group P1 (No. 1), 34 atoms in the conventional cell
Cell: a = 8.244 Å, b = 8.263 Å, c = 8.677 Å, α = 90.65 °, β = 117.62 °, γ = 119.81 °
Ti ×1 at 0.2915 0.1559 0.4320
Ti ×1 at 0.7268 0.3639 0.0787
Ti ×1 at 0.2781 0.6318 0.9157
Fe ×1 at 0.6880 0.8477 0.5468
P ×1 at 0.5027 0.4746 0.2454
P ×1 at 0.2174 0.7505 0.2511
P ×1 at 0.7767 0.0313 0.2540
P ×1 at 0.2129 0.9626 0.7538
P ×1 at 0.7838 0.2401 0.7481
P ×1 at 0.5139 0.5430 0.7496
O ×1 at 0.6539 0.5179 0.9252
O ×1 at 0.4200 0.1312 0.9207
O ×1 at 0.3489 0.3300 0.3003
O ×1 at 0.8061 0.2856 0.9302
O ×1 at 0.6384 0.4087 0.2339
O ×1 at 0.6765 0.6809 0.3942
O ×1 at 0.2703 0.9547 0.2916
O ×1 at 0.0076 0.6007 0.2431
O ×1 at 0.8223 0.2287 0.2356
O ×1 at 0.2158 0.9687 0.5783
O ×1 at 0.0221 0.9923 0.6950
O ×1 at 0.5941 0.2422 0.5956
O ×1 at 0.3910 0.7269 0.4181
O ×1 at 0.9766 0.0270 0.3025
O ×1 at 0.7360 0.0195 0.4168
O ×1 at 0.1545 0.7656 0.7774
O ×1 at 0.9971 0.3879 0.7593
O ×1 at 0.7344 0.0297 0.7153
O ×1 at 0.3356 0.3449 0.5985
O ×1 at 0.3927 0.6223 0.7736
O ×1 at 0.2042 0.6937 0.0793
O ×1 at 0.6751 0.6877 0.6959
O ×1 at 0.5732 0.8667 0.0823
O ×1 at 0.3620 0.4852 0.0620
Volume 431.4 Å³ per formula unit, formation energy -2.427 eV/atom

Ti17N6O24
Space group P-1 (No. 2), 94 atoms in the conventional cell
Cell: a = 9.535 Å, b = 11.126 Å, c = 11.366 Å, α = 80.20 °, β = 89.99 °, γ = 64.69 °
Ti ×2 at 0.0712 0.5753 0.0753
Ti ×2 at 0.1751 0.2510 0.1256
Ti ×2 at 0.4260 0.4257 0.0952
Ti ×2 at 0.6091 0.0602 0.1561
Ti ×2 at 0.8974 0.9237 0.0173
Ti ×2 at 0.3205 0.7509 0.0429
Ti ×2 at 0.3249 0.7505 0.7091
Ti ×2 at 0.4205 0.4298 0.7622
Ti ×2 at 0.8998 0.9280 0.6789
Ti ×2 at 0.5992 0.0682 0.8221
Ti ×2 at 0.0863 0.5551 0.7407
Ti ×2 at 0.5738 0.5726 0.5712
Ti ×2 at 0.9287 0.4251 0.6006
Ti ×2 at 0.6775 0.2500 0.6270
Ti ×2 at 0.3949 0.9283 0.5115
Ti ×2 at 0.8229 0.7491 0.5432
Ti ×2 at 0.1042 0.0765 0.6590
N ×2 at 0.6062 0.2487 0.1223
N ×2 at 0.9030 0.7492 0.0302
N ×2 at 0.6084 0.2501 0.7927
N ×2 at 0.8972 0.7498 0.7074
N ×2 at 0.0969 0.2504 0.6121
N ×2 at 0.3937 0.7502 0.5399
O ×2 at 0.1077 0.8814 0.0272
O ×2 at 0.9703 0.4378 0.0951
O ×2 at 0.5298 0.5629 0.0735
O ×2 at 0.2610 0.3817 0.0979
O ×2 at 0.2397 0.6183 0.0626
O ×2 at 0.3416 0.9390 0.0110
O ×2 at 0.3901 0.1221 0.1481
O ×2 at 0.1510 0.0683 0.1570
O ×2 at 0.5346 0.5672 0.7396
O ×2 at 0.3448 0.9391 0.6773
O ×2 at 0.9502 0.4503 0.7580
O ×2 at 0.2620 0.3875 0.7679
O ×2 at 0.1079 0.8819 0.6795
O ×2 at 0.1524 0.0475 0.8251
O ×2 at 0.4005 0.1107 0.8176
O ×2 at 0.2390 0.6206 0.7317
O ×2 at 0.7602 0.3819 0.6036
O ×2 at 0.7378 0.6190 0.5580
O ×2 at 0.8927 0.1182 0.6485
O ×2 at 0.4690 0.4381 0.5951
O ×2 at 0.0294 0.5621 0.5742
O ×2 at 0.6068 0.8813 0.5227
O ×2 at 0.8413 0.9371 0.5117
O ×2 at 0.6553 0.0643 0.6570
Volume 535.3 Å³ per formula unit, formation energy -2.838 eV/atom

N2
Space group R-3c (No. 167), 48 atoms in the conventional cell
Cell: a = 9.559 Å, c = 12.881 Å
N ×36 at 0.7870 0.0554 0.7733
N ×12 at 0.0000 0.0000 0.9573
Volume 42.5 Å³ per formula unit, formation energy -0.041 eV/atom

BaYBr5
Space group P-1 (No. 2), 28 atoms in the conventional cell
Cell: a = 8.936 Å, b = 10.023 Å, c = 11.044 Å, α = 84.22 °, β = 74.62 °, γ = 89.88 °
Ba ×2 at 0.7299 0.8193 0.9097
Ba ×2 at 0.3840 0.7511 0.4857
Y ×2 at 0.7832 0.2761 0.8739
Y ×2 at 0.1316 0.2690 0.5158
Br ×2 at 0.6028 0.7069 0.6898
Br ×2 at 0.0667 0.1959 0.8899
Br ×2 at 0.5019 0.2724 0.8153
Br ×2 at 0.6433 0.0880 0.0690
Br ×2 at 0.1423 0.9127 0.3251
Br ×2 at 0.1228 0.5697 0.3664
Br ×2 at 0.7558 0.4976 0.9911
Br ×2 at 0.2972 0.0571 0.5933
Br ×2 at 0.3017 0.4388 0.6126
Br ×2 at 0.9739 0.2459 0.3322
Volume 237.1 Å³ per formula unit, formation energy -2.288 eV/atom

Ba2MgZnWO6
Space group P1 (No. 1), 11 atoms in the conventional cell
Cell: a = 5.992 Å, b = 6.033 Å, c = 6.725 Å, α = 70.87 °, β = 89.68 °, γ = 61.45 °
Ba ×1 at 0.3360 0.3100 0.8527
Ba ×1 at 0.7091 0.5902 0.2494
Mg ×1 at 0.0528 0.9121 0.3347
Zn ×1 at 0.3929 0.2353 0.3441
W ×1 at 0.9976 0.9824 0.7844
O ×1 at 0.3075 0.5265 0.4333
O ×1 at 0.8965 0.3323 0.6779
O ×1 at 0.1446 0.1883 0.2147
O ×1 at 0.6932 0.0500 0.2373
O ×1 at 0.7714 0.8698 0.8404
O ×1 at 0.3234 0.7530 0.9165
Volume 198.4 Å³ per formula unit, formation energy -2.340 eV/atom


### Y5Sb3
Space group Pnma (No. 62), 32 atoms in the conventional cell
Cell: a = 11.821 Å, b = 9.208 Å, c = 8.052 Å
Y ×4 at 0.7265 0.7500 0.8275
Y ×8 at 0.5682 0.5558 0.1905
Y ×4 at 0.7922 0.7500 0.3434
Y ×4 at 0.5035 0.7500 0.5275
Sb ×8 at 0.8264 0.5081 0.0637
Sb ×4 at 0.9777 0.7500 0.5924
Volume 219.1 Å³ per formula unit, formation energy -1.101 eV/atom

---

### Ca2CoNb2O9
Space group P2_1/c (No. 14), 56 atoms in the conventional cell
Cell: a = 9.266 Å, b = 5.293 Å, c = 16.249 Å, β = 124.47 °
Ca ×4 at 0.0582 0.4987 0.4082
Ca ×4 at 0.6147 0.9828 0.4329
Nb ×4 at 0.6597 0.0165 0.8340
Nb ×4 at 0.8245 0.9999 0.6668
Co ×2 at 0.5000 0.5000 0.5000
Co ×2 at 0.0000 0.5000 0.0000
O ×4 at 0.3767 0.7929 0.4265
O ×4 at 0.1749 0.7164 0.0996
O ×4 at 0.3026 0.2967 0.4256
O ×4 at 0.8529 0.7828 0.9444
O ×4 at 0.7576 0.5738 0.2545
O ×4 at 0.4238 0.9314 0.0829
O ×4 at 0.0943 0.5600 0.9262
O ×4 at 0.4832 0.3011 0.2206
O ×4 at 0.9695 0.2295 0.2506
Volume 164.3 Å³ per formula unit, formation energy -2.602 eV/atom

---

### Li2AgPb
Space group F-43m (No. 216), 16 atoms in the conventional cell
Cell: a = 6.605 Å
Li ×4 at 0.2500 0.2500 0.2500
Li ×4 at 0.5000 0.0000 0.0000
Ag ×4 at 0.2500 0.2500 0.7500
Pb ×4 at 0.5000 0.5000 0.0000
Volume 72.1 Å³ per formula unit, formation energy -0.294 eV/atom
Same arrangement of atoms: Ti2CoSi, Na2HgTl, TaCoSn2, Li2ZnGe